## Relaxed crystal structures (calculated, from a machine-learned potential, ±0.05 eV per atom)

Gd2Pd2In
Space group P4/mbm (No. 127), 10 atoms in the conventional cell
Cell: a = 7.646 Å, c = 3.744 Å
Gd ×4 at 0.1732 0.6732 0.5000; neighbours 6 Pd at 2.84–2.99 Å, 4 In at 3.39 Å, 7 Gd at 3.74–4.00 Å
In ×2 at 0.5000 0.5000 0.0000; neighbours 4 Pd at 3.00 Å, 8 Gd at 3.39 Å
Pd ×4 at 0.1288 0.3712 0.0000; neighbours 1 Pd at 2.79 Å, 6 Gd at 2.84–2.99 Å, 2 In at 3.00 Å
Volume 109.4 Å³ per formula unit, formation energy -4.58 eV per formula unit

GdPdIn
Space group P-62m (No. 189), 9 atoms in the conventional cell
Cell: a = 7.615 Å, c = 3.851 Å
Gd ×3 at 0.0000 0.5902 0.5000; neighbours 5 Pd at 3.00–3.12 Å, 6 In at 3.19–3.34 Å, 6 Gd at 3.85–3.99 Å
In ×3 at 0.7439 0.7439 0.0000; neighbours 4 Pd at 2.74–2.88 Å, 6 Gd at 3.19–3.34 Å, 2 In at 3.38 Å
Pd ×2 at 0.3333 0.6667 0.0000; neighbours 3 In at 2.88 Å, 6 Gd at 3.00 Å
Pd ×1 at 0.0000 0.0000 0.5000; neighbours 6 In at 2.74 Å, 3 Gd at 3.12 Å
Volume 64.5 Å³ per formula unit, formation energy -2.78 eV per formula unit

GdPt2In
Space group P6_3/mmc (No. 194), 8 atoms in the conventional cell
Cell: a = 4.529 Å, c = 8.952 Å
Gd ×2 at 0.6667 0.3333 0.7500; neighbours 8 Pt at 2.99–3.03 Å, 6 In at 3.44 Å, 6 Gd at 4.53 Å
In ×2 at 0.0000 0.0000 0.5000; neighbours 6 Pt at 2.73 Å, 6 Gd at 3.44 Å
Pt ×4 at 0.6667 0.3333 0.0883; neighbours 3 In at 2.73 Å, 4 Pt at 2.90–3.06 Å, 4 Gd at 2.99–3.03 Å
Volume 79.5 Å³ per formula unit, formation energy -3.95 eV per formula unit

GdRhIn2
Space group Cmcm (No. 63), 16 atoms in the conventional cell
Cell: a = 4.372 Å, b = 10.142 Å, c = 7.622 Å
Gd ×4 at 0.5000 0.4309 0.7500; neighbours 5 Rh at 2.86–4.08 Å, 10 In at 3.26–3.42 Å, 4 Gd at 4.06–4.37 Å
In ×8 at 0.0000 0.3572 0.0509; neighbours 3 Rh at 2.72–2.75 Å, 4 In at 3.00–3.18 Å, 5 Gd at 3.26–3.42 Å
Rh ×4 at 0.5000 0.2873 0.2500; neighbours 6 In at 2.72–2.75 Å, 5 Gd at 2.86–4.08 Å
Volume 84.5 Å³ per formula unit, formation energy -2.95 eV per formula unit

Gd3InS6
Space group Pnnm (No. 58), 40 atoms in the conventional cell
Cell: a = 13.442 Å, b = 16.417 Å, c = 3.852 Å
Gd ×4 at 0.5415 0.2770 0.0000; neighbours 8 S at 2.79–2.91 Å
Gd ×4 at 0.3123 0.1463 0.0000; neighbours 7 S at 2.72–2.90 Å
Gd ×4 at 0.7518 0.1058 0.0000; neighbours 8 S at 2.77–3.09 Å
In ×2 at 0.0000 0.5000 0.0000; neighbours 6 S at 2.59 Å
In ×2 at 0.0000 0.0000 0.0000; neighbours 6 S at 2.43–2.70 Å
S ×4 at 0.1136 0.1151 0.0000; neighbours 1 In at 2.43 Å, 3 Gd at 2.72–2.79 Å
S ×4 at 0.4056 0.4149 0.0000; neighbours 2 In at 2.70 Å, 3 Gd at 2.85–2.91 Å
S ×4 at 0.1827 0.2866 0.0000; neighbours 5 Gd at 2.77–2.90 Å
S ×4 at 0.8086 0.4796 0.0000; neighbours 1 In at 2.59 Å, 4 Gd at 2.83–2.94 Å
S ×4 at 0.5219 0.1042 0.0000; neighbours 2 In at 2.59 Å, 3 Gd at 2.85–3.09 Å
S ×4 at 0.8895 0.2522 0.0000; neighbours 5 Gd at 2.75–3.03 Å
Volume 212.5 Å³ per formula unit, formation energy -19.91 eV per formula unit

SmGdIn2
Space group Fm-3m (No. 225), 16 atoms in the conventional cell
Cell: a = 7.542 Å
Sm ×4 at 0.0000 0.5000 0.0000; neighbours 8 In at 3.27 Å, 6 Gd at 3.77 Å
Gd ×4 at 0.0000 0.0000 0.0000; neighbours 8 In at 3.27 Å, 6 Sm at 3.77 Å
In ×8 at 0.7500 0.7500 0.2500; neighbours 4 Gd at 3.27 Å, 4 Sm at 3.27 Å
Volume 107.3 Å³ per formula unit, formation energy -2.40 eV per formula unit